# Mixtures of solids and their lowest-energy products at 0 K (computed, from a machine-learned potential)

HfI4 + CoI2: no products of lower energy found
SnBr4 + SbBr3: no products of lower energy found
6 Re2O7 + 14 U = 5 Re + 7 ReO2 + 14 UO2   -110.55 ± 0.8 eV
MoS2 + WS2: no products of lower energy found
6 WCl6 + 12 Fe = 11 FeCl2 + FeW6Cl14   -20.37 ± 0.8 eV
Tl2S + Ac2S3: no products of lower energy found


# Crystal structures of K5InHfMo6O24 (±6 kcal/mol)

1) R-3c, 598.8 Å³ per formula unit, relative energy 0.0 kcal/mol
   K: 9 to 12 O at 2.76–3.43 Å
   Hf: 6 O at 2.06 Å
   In: 6 O at 2.13 Å
   Mo: 4 O at 1.72–1.81 Å
   O: 1 Mo at 1.72–1.81 Å, 0 to 1 In at 2.13 Å, 2 to 3 K at 2.76–3.43 Å, 0 to 1 Hf at 2.06 Å
2) R3, 600.1 Å³ per formula unit, relative energy 0.9 kcal/mol
   K: 9 to 12 O at 2.73–3.51 Å
   Hf: 6 O at 2.04–2.09 Å
   In: 6 O at 2.11–2.14 Å
   Mo: 4 O at 1.72–1.84 Å
   O: 1 Mo at 1.72–1.84 Å, 1 to 3 K at 2.73–3.51 Å, 0 to 1 Hf at 2.04–2.09 Å, 0 to 1 In at 2.11–2.14 Å


# Crystal structures of Hf2Ni2In (±0.8 kcal/mol)

1) P4_2/mnm, 83.0 Å³ per formula unit, relative energy 0.0 kcal/mol
   Hf: 6 Ni at 2.64–2.67 Å, 4 In at 3.10 Å, 7 Hf at 3.30–3.83 Å
   Hf: 6 Ni at 2.64–2.69 Å, 4 In at 3.14 Å, 7 Hf at 3.21–3.83 Å
   In: 4 Ni at 2.80 Å, 8 Hf at 3.10–3.14 Å, 2 In at 3.30 Å
   Ni: 2 Ni at 2.53–3.08 Å, 6 Hf at 2.64–2.69 Å, 2 In at 2.80 Å
2) P4/mbm, 83.1 Å³ per formula unit, relative energy 0.0 kcal/mol
   Hf: 6 Ni at 2.66 Å, 4 In at 3.12 Å, 7 Hf at 3.30–3.75 Å
   In: 4 Ni at 2.80 Å, 8 Hf at 3.12 Å, 2 In at 3.30 Å
   Ni: 1 Ni at 2.53 Å, 6 Hf at 2.66 Å, 2 In at 2.80 Å


# Crystal structures of HfNi2In (±0.6 kcal/mol)

1) P4/mmm, 62.5 Å³ per formula unit, energy above the lowest 10.5 kcal/mol; a = 3.191 Å, c = 6.133 Å
   Hf (0.000, 0.000, 0.000): 8 Ni at 2.66 Å, 2 In at 3.07 Å, 4 Hf at 3.19 Å
   In (0.000, 0.000, 0.500): 8 Ni at 2.80 Å, 2 Hf at 3.07 Å, 4 In at 3.19 Å
   Ni (0.500, 0.500, 0.230): 4 Hf at 2.66 Å, 4 In at 2.80 Å, 1 Ni at 2.82 Å

2) Fm-3m, 60.1 Å³ per formula unit, energy above the lowest 0.0 kcal/mol; a = 6.217 Å
   Hf (0.000, 0.500, 0.000): 8 Ni at 2.69 Å, 6 In at 3.11 Å
   In (0.000, 0.500, 0.500): 8 Ni at 2.69 Å, 6 Hf at 3.11 Å
   Ni (0.750, 0.250, 0.250): 4 In at 2.69 Å, 4 Hf at 2.69 Å


# Crystal structures of KMg14Hf (±2 kcal/mol)

A) P4/mmm, 381.8 Å³ per formula unit, relative energy 0.0 kcal/mol; a = 6.665 Å, c = 8.596 Å
   K (0.000, 0.000, 0.500): 14 Mg at 3.33–4.30 Å, 4 Hf at 4.71 Å
   Hf (0.500, 0.500, 0.500): 12 Mg at 3.13–3.33 Å, 4 K at 4.71 Å
   Mg (0.000, 0.000, 0.000): 12 Mg at 3.25–3.33 Å, 2 K at 4.30 Å
   Mg (0.500, 0.500, 0.000): 12 Mg at 3.04–3.33 Å
   Mg (0.500, 0.000, 0.500): 8 Mg at 3.24 Å, 2 Hf at 3.33 Å, 2 K at 3.33 Å
   Mg (0.500, 0.000, 0.000): 12 Mg at 3.15–3.33 Å
   Mg (0.265, 0.735, 0.758): 8 Mg at 3.04–3.25 Å, 1 Hf at 3.13 Å, 1 K at 3.34 Å

B) P-6m2, 384.4 Å³ per formula unit, relative energy 8.4 kcal/mol; a = 6.545 Å, c = 10.361 Å
   K (0.000, 0.000, 0.000): 12 Mg at 3.27–3.33 Å
   Hf (0.000, 0.000, 0.500): 12 Mg at 3.09–3.27 Å
   Mg (0.009, 0.505, 0.000): 10 Mg at 3.18–3.37 Å, 2 K at 3.27 Å
   Mg (0.999, 0.500, 0.500): 10 Mg at 3.09–3.28 Å, 2 Hf at 3.27 Å
   Mg (0.168, 0.832, 0.264): 10 Mg at 3.09–3.31 Å, 1 Hf at 3.09 Å, 1 K at 3.33 Å
   Mg (0.667, 0.333, 0.246): 12 Mg at 3.21–3.28 Å


# Crystal structures of K2HfO6 (±1.4 kcal/mol)

A) P-1, 138.5 Å³ per formula unit, relative energy 4.3 kcal/mol; a = 5.804 Å, b = 9.004 Å, c = 11.362 Å, α = 111.1 °, β = 90.4 °, γ = 90.1 °
   K: 11 to 12 O at 2.61–3.55 Å
   Hf: 6 O at 2.04–2.30 Å
   O: 0 to 2 O at 1.29–1.41 Å, 3 to 4 K at 2.61–3.55 Å, 0 to 2 Hf at 2.04–2.30 Å
B) P1, 131.5 Å³ per formula unit, relative energy 0.0 kcal/mol; a = 3.197 Å, b = 12.902 Å, c = 13.909 Å, α = 66.6 °, β = 88.2 °, γ = 88.1 °
   K: 8 to 11 O at 2.55–3.51 Å
   Hf: 7 to 9 O at 2.03–2.42 Å
   O: 0 to 1 O at 1.32–1.50 Å, 0 to 2 Hf at 2.03–2.42 Å, 1 to 4 K at 2.55–3.51 Å


# Relaxed crystal structure (±0.03 eV/atom)

K2Hf2O5
Space group Pnna (No. 52), 36 atoms in the conventional cell
Cell: a = 5.805 Å, b = 10.674 Å, c = 8.655 Å
K ×8 at 0.4318 0.8330 0.5742; neighbours 8 O at 2.54–3.49 Å
Hf ×8 at 0.9680 0.5758 0.6604; neighbours 6 O at 2.01–2.23 Å
O ×8 at 0.1275 0.8934 0.0513; neighbours 3 Hf at 2.08–2.23 Å, 3 K at 2.68–3.49 Å
O ×4 at 0.2500 0.5000 0.7562; neighbours 2 Hf at 2.01 Å, 2 K at 2.54 Å
O ×4 at 0.2500 0.5000 0.1743; neighbours 2 Hf at 2.07 Å, 4 K at 2.71–2.99 Å
O ×4 at 0.0081 0.7500 0.7500; neighbours 2 Hf at 2.03 Å, 4 K at 2.98–3.02 Å
Volume 134.1 Å³ per formula unit, formation energy -3.176 eV/atom


# Relaxed crystal structures (±5 kJ/mol per atom)

KMg14Hf
Space group P-6m2 (No. 187), 16 atoms in the conventional cell
Cell: a = 6.545 Å, c = 10.361 Å
K ×1 at 0.0000 0.0000 0.0000; neighbours 12 Mg at 3.27–3.33 Å
Hf ×1 at 0.0000 0.0000 0.5000; neighbours 12 Mg at 3.09–3.27 Å
Mg ×3 at 0.0095 0.5047 0.0000; neighbours 10 Mg at 3.18–3.37 Å, 2 K at 3.27 Å
Mg ×3 at 0.9991 0.4995 0.5000; neighbours 10 Mg at 3.09–3.28 Å, 2 Hf at 3.27 Å
Mg ×6 at 0.1675 0.8325 0.2644; neighbours 10 Mg at 3.09–3.31 Å, 1 Hf at 3.09 Å, 1 K at 3.33 Å
Mg ×2 at 0.6667 0.3333 0.2462; neighbours 12 Mg at 3.21–3.28 Å
Volume 384.4 Å³ per formula unit, formation energy 212 kJ/mol

---

KMg6HfO7
Space group P4mm (No. 99), 15 atoms in the conventional cell
Cell: a = 4.128 Å, c = 11.638 Å
K ×1 at 0.5000 0.5000 0.9286; neighbours 5 O at 2.88–3.12 Å
Hf ×1 at 0.0000 0.0000 0.0901; neighbours 5 O at 2.07–2.22 Å
Mg ×1 at 0.5000 0.5000 0.4747; neighbours 6 O at 1.99–2.16 Å
Mg ×1 at 0.0000 0.0000 0.4672; neighbours 5 O at 2.07–2.17 Å
Mg ×2 at 0.0000 0.5000 0.6591; neighbours 3 O at 2.06–2.12 Å
Mg ×2 at 0.0000 0.5000 0.2847; neighbours 6 O at 2.06–2.24 Å
O ×1 at 0.5000 0.5000 0.6601; neighbours 5 Mg at 2.06–2.16 Å, 1 K at 3.12 Å
O ×1 at 0.5000 0.5000 0.3033; neighbours 5 Mg at 1.99–2.08 Å
O ×1 at 0.0000 0.0000 0.2811; neighbours 5 Mg at 2.06–2.17 Å, 1 Hf at 2.22 Å
O ×2 at 0.0000 0.5000 0.1013; neighbours 2 Hf at 2.07 Å, 1 Mg at 2.13 Å, 2 K at 2.88 Å
O ×2 at 0.0000 0.5000 0.4772; neighbours 6 Mg at 2.06–2.24 Å
Volume 198.3 Å³ per formula unit, formation energy -3759 kJ/mol


# Crystal structures of K3Hf (±7 meV/atom)

1) I4/mmm, 194.4 Å³ per formula unit, relative energy 0 meV/atom; a = 5.801 Å, c = 11.557 Å
   K (0.000, 0.500, 0.250): 8 K at 4.09 Å, 4 Hf at 4.09 Å
   K (0.500, 0.500, 0.000): 8 K at 4.09 Å, 4 Hf at 4.10 Å
   Hf (0.000, 0.000, 0.000): 12 K at 4.09 Å
2) Pm-3m, 193.9 Å³ per formula unit, relative energy 8 meV/atom; a = 5.788 Å
   K (0.000, 0.500, 0.500): 8 K at 4.09 Å, 4 Hf at 4.09 Å
   Hf (0.000, 0.000, 0.000): 12 K at 4.09 Å
3) Fm-3m, 196.1 Å³ per formula unit, relative energy 2 meV/atom; a = 9.223 Å
   K (0.750, 0.750, 0.750): 10 K at 3.99–4.61 Å, 4 Hf at 3.99 Å
   K (0.000, 0.000, 0.000): 8 K at 3.99 Å, 6 Hf at 4.61 Å
   Hf (0.000, 0.500, 0.000): 14 K at 3.99–4.61 Å


# Crystal structures of K2HfF6

1) P4/mnc, 168.9 Å³ per formula unit, energy above the lowest 80 meV/atom
   K: 8 F at 2.67–3.10 Å
   Hf: 6 F at 1.99 Å
   F: 1 Hf at 1.99 Å, 2 K at 2.67 Å
   F: 1 Hf at 1.99 Å, 4 K at 3.10 Å
2) P-62m, 120.8 Å³ per formula unit, energy above the lowest 46 meV/atom
   K: 9 F at 2.58–2.75 Å
   Hf: 9 F at 2.07–2.21 Å
   F: 2 Hf at 2.21 Å, 2 K at 2.58 Å
   F: 1 Hf at 2.07 Å, 4 K at 2.75 Å
3) C2/c, 126.2 Å³ per formula unit, energy above the lowest 0 meV/atom
   K: 10 F at 2.66–3.13 Å
   Hf: 8 F at 2.04–2.18 Å
   F: 2 Hf at 2.13–2.18 Å, 2 K at 2.78–2.96 Å
   F: 1 Hf at 2.07 Å, 4 K at 2.67–2.76 Å
   F: 1 Hf at 2.04 Å, 4 K at 2.66–3.13 Å